Crystal structure (computed, machine-learned potential, ±0.03 eV per atom)

### K2RuCl6
Space group Fm-3m (No. 225), 36 atoms in the conventional cell
Cell: a = 9.620 Å
K ×8 at 0.7500 0.7500 0.7500; neighbours 12 Cl at 3.40 Å
Ru ×4 at 0.0000 0.0000 0.0000; neighbours 6 Cl at 2.32 Å
Cl ×24 at 0.5000 0.7588 0.5000; neighbours 1 Ru at 2.32 Å, 4 K at 3.40 Å
Volume 222.6 Å³ per formula unit, formation energy -12.57 eV per formula unit
Same arrangement of atoms: K2ReCl6, Cs2TaCl6, K2TcBr6, Cs2TcI6